Relaxed crystal structure (computed, ±1.2 kcal/mol per atom)

### Tm2FeGe4
Space group Amm2 (No. 38), 14 atoms in the conventional cell
Cell: a = 4.061 Å, b = 4.135 Å, c = 15.326 Å
Tm ×2 at 0.0000 0.5000 0.3982; neighbours 10 Ge at 2.92–3.05 Å, 1 Fe at 3.13 Å, 6 Tm at 3.75–4.14 Å
Tm ×2 at 0.5000 0.0000 0.1037; neighbours 10 Ge at 3.04–3.33 Å, 4 Fe at 3.21 Å, 6 Tm at 3.75–4.14 Å
Fe ×2 at 0.0000 0.5000 0.1939; neighbours 5 Ge at 2.28–2.31 Å, 5 Tm at 3.13–3.21 Å
Ge ×2 at 0.0000 0.5000 0.0447; neighbours 1 Fe at 2.29 Å, 2 Ge at 2.65 Å, 6 Tm at 3.04–3.05 Å
Ge ×2 at 0.5000 0.0000 0.4336; neighbours 2 Ge at 2.65 Å, 6 Tm at 2.95–3.33 Å
Ge ×2 at 0.0000 0.0000 0.2614; neighbours 2 Fe at 2.31 Å, 4 Tm at 2.94–3.16 Å
Ge ×2 at 0.5000 0.5000 0.2615; neighbours 2 Fe at 2.28 Å, 4 Tm at 2.92–3.18 Å
Volume 128.7 Å³ per formula unit, formation energy -98 kcal/mol